## Polymorphs of MgFe2Sb2O8 (calculated, ±8 kJ/mol)

a) Cm, 141.5 Å³ per formula unit, energy above the lowest 34.1 kJ/mol
   Mg: 6 O at 1.93–2.31 Å
   Fe: 6 O at 1.91–2.43 Å
   Sb: 6 O at 1.93–2.12 Å
   O: 1 to 2 Sb at 1.93–2.12 Å, 0 to 1 Mg at 1.93–2.31 Å, 0 to 2 Fe at 1.91–2.43 Å

b) P1, 165.3 Å³ per formula unit, energy above the lowest 171.4 kJ/mol
   Mg: 4 O at 1.89–2.02 Å
   Fe: 5 to 6 O at 1.89–2.53 Å
   Sb: 5 to 6 O at 1.91–2.06 Å
   O: 1 to 2 Sb at 1.91–2.06 Å, 0 to 1 Mg at 1.89–2.02 Å, 1 to 2 Fe at 1.89–2.53 Å

c) P1, 153.4 Å³ per formula unit, energy above the lowest 0.0 kJ/mol
   Mg: 6 O at 1.96–2.25 Å
   Fe: 5 to 6 O at 1.91–2.23 Å
   Sb: 5 to 6 O at 1.90–2.13 Å
   O: 1 to 2 Fe at 1.91–2.23 Å, 1 to 2 Sb at 1.90–2.13 Å, 0 to 1 Mg at 1.96–2.25 Å


## Polymorphs of MgFe2Sb4O12 (±7 meV/atom)

1) P-4, 239.3 Å³ per formula unit, relative energy 30 meV/atom; a = 4.747 Å, c = 10.624 Å
   Mg: 4 O at 2.03 Å
   Fe: 6 O at 1.88–2.22 Å
   Sb: 4 to 6 O at 1.95–2.09 Å
   O: 1 to 2 Sb at 1.95–2.09 Å, 1 Fe at 1.88–2.22 Å, 0 to 1 Mg at 2.03 Å

2) P2, 231.5 Å³ per formula unit, relative energy 0 meV/atom; a = 4.713 Å, b = 10.359 Å, c = 4.746 Å, β = 92.6 °
   Mg: 4 O at 1.98–2.03 Å
   Fe: 4 to 6 O at 1.95–2.16 Å
   Sb: 4 to 6 O at 1.95–2.14 Å
   O: 1 to 2 Sb at 1.95–2.14 Å, 0 to 1 Fe at 1.95–2.16 Å, 0 to 1 Mg at 1.98–2.03 Å


## Polymorphs of MgFe2Ti2O6 (±1.7 kcal/mol)

a) Amm2, 153.5 Å³ per formula unit, relative energy 53.3 kcal/mol; a = 7.615 Å, b = 3.003 Å, c = 13.428 Å
   Mg: 4 O at 2.03–2.06 Å
   Ti: 6 O at 1.92–2.08 Å
   Fe: 2 to 4 O at 1.87–2.20 Å
   O: 0 to 2 Fe at 1.87–2.20 Å, 0 to 2 Mg at 2.03–2.06 Å, 2 Ti at 1.92–2.08 Å
b) P-1, 116.0 Å³ per formula unit, relative energy 3.5 kcal/mol; a = 5.102 Å, b = 5.176 Å, c = 5.584 Å, α = 95.0 °, β = 110.4 °, γ = 118.2 °
   Mg: 6 O at 2.03–2.08 Å
   Ti: 6 O at 1.91–2.18 Å, 1 Ti at 2.77 Å
   Fe: 4 O at 1.94–2.16 Å
   O: 1 to 2 Fe at 1.94–2.16 Å, 2 Ti at 1.91–2.18 Å, 1 Mg at 2.03–2.08 Å
c) Amm2, 124.1 Å³ per formula unit, relative energy 58.4 kcal/mol; a = 8.521 Å, b = 2.858 Å, c = 10.190 Å
   Mg: 4 O at 1.87–1.97 Å
   Ti: 5 O at 1.93–2.05 Å, 1 Fe at 2.74 Å, 2 Ti at 2.86 Å
   Fe: 6 O at 2.02–2.25 Å, 0 to 2 Ti at 2.74 Å
   O: 0 to 2 Ti at 1.93–2.05 Å, 2 Fe at 2.02–2.25 Å, 0 to 2 Mg at 1.87–1.97 Å
d) P1, 116.5 Å³ per formula unit, relative energy 0.0 kcal/mol; a = 5.243 Å, b = 5.248 Å, c = 5.711 Å, α = 90.6 °, β = 116.5 °, γ = 119.8 °
   Mg: 6 O at 2.01–2.25 Å
   Ti: 6 O at 2.00–2.10 Å, 1 Ti at 2.36 Å, 0 to 1 Fe at 2.80 Å
   Fe: 3 to 6 O at 1.94–2.35 Å, 0 to 1 Ti at 2.80 Å
   O: 1 to 2 Fe at 1.94–2.35 Å, 2 Ti at 2.00–2.10 Å, 1 Mg at 2.01–2.25 Å